# Crystal structures (calculated, machine-learned potential, ±1.5 kcal/mol per atom)

Zn2CoN2
Space group C2/m (No. 12), 20 atoms in the conventional cell
Cell: a = 11.371 Å, b = 3.528 Å, c = 7.282 Å, β = 121.39 °
Zn ×4 at 0.3439 0.0000 0.9967; neighbours 4 N at 1.97–2.38 Å
Zn ×4 at 0.9084 0.0000 0.7136; neighbours 3 N at 1.98–2.01 Å
Co ×4 at 0.1237 0.5000 0.6041; neighbours 3 N at 1.85–1.99 Å, 1 Co at 2.40 Å
N ×4 at 0.3002 0.5000 0.8558; neighbours 1 Co at 1.89 Å, 4 Zn at 1.97–2.38 Å
N ×4 at 0.0148 0.5000 0.3070; neighbours 2 Co at 1.85–1.99 Å, 3 Zn at 2.01–2.08 Å
Volume 62.3 Å³ per formula unit, formation energy 17 kcal/mol

ReN2
Space group Pnma (No. 62), 12 atoms in the conventional cell
Cell: a = 9.493 Å, b = 2.831 Å, c = 4.106 Å
Re ×4 at 0.1090 0.7500 0.9010; neighbours 6 N at 2.04–2.14 Å, 4 Re at 2.64–2.83 Å
N ×4 at 0.1744 0.2500 0.5464; neighbours 1 N at 1.40 Å, 3 Re at 2.12–2.14 Å
N ×4 at 0.0939 0.2500 0.2614; neighbours 1 N at 1.40 Å, 3 Re at 2.04 Å
Volume 27.6 Å³ per formula unit, formation energy 23 kcal/mol

UPtGe
Space group Pnma (No. 62), 12 atoms in the conventional cell
Cell: a = 7.001 Å, b = 4.368 Å, c = 7.547 Å
U ×4 at 0.9942 0.2500 0.7985; neighbours 6 Pt at 2.96–3.24 Å, 6 Ge at 3.03–3.21 Å, 6 U at 3.58–4.37 Å
Ge ×4 at 0.6922 0.7500 0.9100; neighbours 4 Pt at 2.55–2.77 Å, 6 U at 3.03–3.21 Å
Pt ×4 at 0.2964 0.7500 0.9164; neighbours 4 Ge at 2.55–2.77 Å, 6 U at 2.96–3.24 Å
Volume 57.7 Å³ per formula unit, formation energy -56 kcal/mol

BaNbI5O16
Space group Cc (No. 9), 92 atoms in the conventional cell
Cell: a = 13.892 Å, b = 7.453 Å, c = 14.809 Å, β = 112.81 °
Ba ×4 at 0.1266 0.8564 0.4973; neighbours 10 O at 2.61–3.15 Å
Nb ×4 at 0.9362 0.4708 0.0875; neighbours 6 O at 1.73–2.31 Å
I ×4 at 0.0872 0.3276 0.3286; neighbours 3 O at 1.79–1.86 Å
I ×4 at 0.8687 0.1546 0.4237; neighbours 3 O at 1.78–1.90 Å
I ×4 at 0.0730 0.8415 0.2163; neighbours 3 O at 1.79–1.87 Å
I ×4 at 0.3317 0.7989 0.7721; neighbours 4 O at 1.80–2.44 Å
I ×4 at 0.7749 0.1249 0.1121; neighbours 3 O at 1.78–1.88 Å
O ×4 at 0.8860 0.2926 0.3321; neighbours 1 I at 1.79 Å
O ×4 at 0.9146 0.8886 0.3305; neighbours 1 I at 1.80 Å, 1 Ba at 3.03 Å
O ×4 at 0.9225 0.3935 0.7220; neighbours 1 I at 1.84 Å, 1 Nb at 2.31 Å
O ×4 at 0.1008 0.0921 0.3529; neighbours 1 I at 1.79 Å, 1 Ba at 2.68 Å
O ×4 at 0.5016 0.3851 0.0010; neighbours 1 I at 1.78 Å, 1 Ba at 2.61 Å
O ×4 at 0.7972 0.3552 0.0715; neighbours 1 I at 1.88 Å, 1 Nb at 2.04 Å, 1 Ba at 3.07 Å
O ×4 at 0.1475 0.7362 0.3315; neighbours 1 I at 1.80 Å, 1 Ba at 2.73 Å
O ×4 at 0.0152 0.2937 0.1948; neighbours 1 I at 1.86 Å, 1 Nb at 2.03 Å
O ×4 at 0.0611 0.6324 0.1424; neighbours 1 I at 1.87 Å, 1 Nb at 2.01 Å
O ×4 at 0.4689 0.8643 0.9994; neighbours 1 Nb at 1.73 Å, 1 Ba at 2.75 Å
O ×4 at 0.7466 0.8088 0.1605; neighbours 1 I at 1.80 Å, 1 Ba at 2.65 Å
O ×4 at 0.8447 0.3363 0.5024; neighbours 1 I at 1.90 Å, 1 Nb at 2.01 Å, 1 Ba at 3.00 Å
O ×4 at 0.6728 0.4409 0.1843; neighbours 1 I at 1.79 Å, 1 Ba at 3.00 Å
O ×4 at 0.6655 0.0607 0.0041; neighbours 1 I at 1.79 Å, 1 Ba at 3.15 Å
O ×4 at 0.8777 0.0192 0.0890; neighbours 1 I at 1.78 Å
O ×4 at 0.7151 0.8665 0.3304; neighbours 2 I at 1.79–2.44 Å
Volume 353.3 Å³ per formula unit, formation energy -546 kcal/mol

Yb2S3
Space group C2/c (No. 15), 20 atoms in the conventional cell
Cell: a = 9.091 Å, b = 9.743 Å, c = 6.975 Å, β = 130.30 °
Yb ×8 at 0.7504 0.5931 0.3259; neighbours 6 S at 2.67–2.73 Å
S ×8 at 0.6169 0.6497 0.5724; neighbours 4 Yb at 2.67–2.73 Å
S ×4 at 0.0000 0.5499 0.2500; neighbours 4 Yb at 2.68 Å
Volume 117.8 Å³ per formula unit, formation energy -236 kcal/mol

LiMnF3
Space group P2_1/c (No. 14), 60 atoms in the conventional cell
Cell: a = 7.042 Å, b = 6.983 Å, c = 15.248 Å, β = 96.23 °
Li ×4 at 0.7560 0.1148 0.0825; neighbours 4 F at 1.75–1.96 Å
Li ×4 at 0.7642 0.6323 0.0841; neighbours 4 F at 1.75–1.96 Å
Li ×4 at 0.5553 0.3727 0.2037; neighbours 4 F at 1.82–1.84 Å
Mn ×4 at 0.2601 0.6247 0.1167; neighbours 6 F at 2.03–2.25 Å
Mn ×4 at 0.2492 0.1312 0.1061; neighbours 6 F at 2.03–2.35 Å
Mn ×4 at 0.9538 0.8737 0.2286; neighbours 7 F at 2.05–2.36 Å
F ×4 at 0.2096 0.3897 0.0336; neighbours 1 Li at 1.83 Å, 2 Mn at 2.08–2.12 Å
F ×4 at 0.2335 0.8677 0.0366; neighbours 1 Li at 1.83 Å, 2 Mn at 2.09–2.12 Å
F ×4 at 0.8173 0.8750 0.1030; neighbours 2 Li at 1.75 Å, 1 Mn at 2.05 Å
F ×4 at 0.9881 0.1743 0.1608; neighbours 1 Li at 1.96 Å, 3 Mn at 2.12–2.36 Å
F ×4 at 0.5366 0.1663 0.1286; neighbours 2 Li at 1.80–1.84 Å, 1 Mn at 2.03 Å
F ×4 at 0.9900 0.5825 0.1677; neighbours 1 Li at 1.96 Å, 3 Mn at 2.15–2.26 Å
F ×4 at 0.5476 0.5833 0.1328; neighbours 2 Li at 1.80–1.82 Å, 1 Mn at 2.03 Å
F ×4 at 0.2977 0.3764 0.2114; neighbours 1 Li at 1.83 Å, 3 Mn at 2.08–2.35 Å
F ×4 at 0.2494 0.8770 0.2060; neighbours 1 Li at 1.84 Å, 3 Mn at 2.15–2.34 Å
Volume 62.1 Å³ per formula unit, formation energy -345 kcal/mol

# Crystal structure (±0.05 eV/atom)

Co7Zn53
Space group P2 (No. 3), 60 atoms in the conventional cell
Cell: a = 11.169 Å, b = 7.664 Å, c = 11.220 Å, β = 119.73 °
Zn ×2 at 0.6097 0.4273 0.9797
Zn ×2 at 0.8689 0.7620 0.3900
Zn ×2 at 0.0100 0.0935 0.1259
Zn ×2 at 0.0172 0.6946 0.1258
Zn ×2 at 0.6112 0.0315 0.9882
Zn ×2 at 0.8727 0.3611 0.3931
Zn ×2 at 0.7664 0.2273 0.9212
Zn ×2 at 0.6566 0.5594 0.2286
Zn ×2 at 0.0772 0.8908 0.3453
Zn ×2 at 0.7151 0.7138 0.6871
Zn ×2 at 0.4680 0.0611 0.2739
Zn ×2 at 0.3083 0.3997 0.5215
Zn ×2 at 0.8810 0.4013 0.1609
Zn ×2 at 0.7794 0.7397 0.1161
Zn ×2 at 0.8391 0.0686 0.2274
Zn ×1 at 0.0000 0.3988 0.0000
Zn ×1 at 0.5000 0.7352 0.0000
Zn ×1 at 0.0000 0.0657 0.5000
Zn ×2 at 0.8139 0.8970 0.9232
Zn ×2 at 0.6137 0.2324 0.1877
Zn ×2 at 0.0673 0.5638 0.3847
Zn ×2 at 0.8174 0.4023 0.7461
Zn ×2 at 0.4284 0.7386 0.1840
Zn ×2 at 0.2603 0.0694 0.5672
Zn ×1 at 0.5000 0.9009 0.5000
Zn ×1 at 0.5000 0.2391 0.5000
Zn ×2 at 0.5676 0.4252 0.7237
Zn ×2 at 0.6542 0.7392 0.4287
Zn ×2 at 0.2660 0.0788 0.3308
Co ×2 at 0.7860 0.5660 0.9256
Co ×2 at 0.6387 0.8991 0.2161
Co ×2 at 0.0748 0.2321 0.3602
Co ×1 at 0.5000 0.5695 0.5000
Volume 834.1 Å³ per formula unit, formation energy -0.084 eV/atom

# Polymorphs of ZnCu2O4 (±5 kJ/mol)

A) Pbcm, 68.0 Å³ per formula unit, energy above the lowest 26.8 kJ/mol; a = 3.059 Å, b = 9.779 Å, c = 9.097 Å
   Zn: 6 O at 2.08–2.27 Å
   Cu: 5 O at 1.82–2.46 Å
   O: 2 to 4 Cu at 1.82–2.46 Å, 0 to 2 Zn at 2.08–2.27 Å

B) I4_1/amd, 75.9 Å³ per formula unit, energy above the lowest 0.0 kJ/mol; a = 5.401 Å, c = 10.413 Å
   Zn: 4 O at 1.97 Å
   Cu: 4 O at 1.83 Å
   O: 2 Cu at 1.83 Å, 1 Zn at 1.97 Å

C) P3m1, 70.5 Å³ per formula unit, energy above the lowest 57.6 kJ/mol; a = 5.841 Å, c = 14.316 Å
   Zn: 4 to 6 O at 1.94–2.08 Å
   Cu: 4 to 6 O at 1.91–2.01 Å
   O: 0 to 2 Zn at 1.94–2.08 Å, 2 to 4 Cu at 1.91–2.01 Å

D) Pmmn, 71.1 Å³ per formula unit, energy above the lowest 136.7 kJ/mol; a = 5.706 Å, b = 10.042 Å, c = 4.967 Å
   Zn: 6 O at 2.03–2.20 Å
   Cu: 6 O at 1.93–2.06 Å
   O: 3 Cu at 1.93–2.06 Å, 1 to 2 Zn at 2.03–2.20 Å